Crystal structures (calculated, ±1.2 kcal/mol per atom)

### Co17Sm2H3
Space group R-3m (No. 166), 66 atoms in the conventional cell
Cell: a = 8.401 Å, c = 12.106 Å
Sm ×6 at 0.3333 0.6667 0.3207; neighbours 3 H at 2.43 Å, 19 Co at 3.00–3.25 Å
Co ×9 at 0.5000 0.0000 0.5000; neighbours 10 Co at 2.37–2.57 Å, 2 Sm at 3.25 Å
Co ×18 at 0.9501 0.3333 0.3333; neighbours 1 H at 1.82 Å, 10 Co at 2.37–2.65 Å, 2 Sm at 3.04 Å
Co ×18 at 0.1632 0.3265 0.1814; neighbours 1 H at 1.84 Å, 9 Co at 2.41–2.59 Å, 3 Sm at 3.00–3.21 Å
Co ×6 at 0.3333 0.6667 0.5704; neighbours 13 Co at 2.33–2.65 Å, 1 Sm at 3.02 Å
H ×9 at 0.1667 0.3333 0.3333; neighbours 4 Co at 1.82–1.84 Å, 2 Sm at 2.43 Å
Volume 246.7 Å³ per formula unit, formation energy -51 kcal/mol
Same arrangement of atoms: Nd2Fe17H3, Gd2Fe17H3, Co17Y2H3, Sm2Fe17H3

---

### CuNiH16C8N8
Space group P-1 (No. 2), 34 atoms in the conventional cell
Cell: a = 6.403 Å, b = 7.056 Å, c = 7.927 Å, α = 106.07 °, β = 91.69 °, γ = 107.15 °
Cu ×1 at 0.0000 0.0000 0.0000; neighbours 6 N at 2.02–2.51 Å
Ni ×1 at 0.5000 0.5000 0.5000; neighbours 4 C at 1.86 Å
H ×2 at 0.6721 0.6015 0.2177; neighbours 1 C at 1.09 Å
H ×2 at 0.5635 0.7092 0.0715; neighbours 1 C at 1.09 Å
H ×2 at 0.6486 0.9542 0.3798; neighbours 1 C at 1.09 Å
H ×2 at 0.9245 0.9504 0.3791; neighbours 1 C at 1.09 Å
H ×2 at 0.8465 0.6023 0.9351; neighbours 1 N at 1.02 Å
H ×2 at 0.0151 0.7048 0.1216; neighbours 1 N at 1.02 Å
H ×2 at 0.6985 0.1139 0.1581; neighbours 1 N at 1.02 Å
H ×2 at 0.9252 0.2374 0.2931; neighbours 1 N at 1.02 Å
C ×2 at 0.7093 0.7269 0.1566; neighbours 2 H at 1.09 Å, 1 N at 1.47 Å, 1 C at 1.51 Å
C ×2 at 0.7783 0.9362 0.2968; neighbours 2 H at 1.09 Å, 1 N at 1.48 Å, 1 C at 1.51 Å
C ×2 at 0.7165 0.4227 0.5999; neighbours 1 N at 1.17 Å, 1 Ni at 1.86 Å
C ×2 at 0.5930 0.7507 0.6794; neighbours 1 N at 1.17 Å, 1 Ni at 1.86 Å
N ×2 at 0.8524 0.3832 0.6721; neighbours 1 C at 1.17 Å
N ×2 at 0.6523 0.9036 0.7976; neighbours 1 C at 1.17 Å, 1 Cu at 2.51 Å
N ×2 at 0.8923 0.7230 0.0486; neighbours 2 H at 1.02 Å, 1 C at 1.47 Å, 1 Cu at 2.02 Å
N ×2 at 0.8394 0.0975 0.2058; neighbours 2 H at 1.02 Å, 1 C at 1.48 Å, 1 Cu at 2.02 Å
Volume 326.4 Å³ per formula unit, formation energy -42 kcal/mol